# Relaxed crystal structures (computed, ±0.05 eV/atom)

Er2AgIn
Space group P4/mmm (No. 123), 4 atoms in the conventional cell
Cell: a = 3.539 Å, c = 7.613 Å
Er ×2; neighbours 4 Ag at 3.08 Å, 4 In at 3.21 Å, 6 Er at 3.54–4.02 Å
In ×1; neighbours 8 Er at 3.21 Å, 4 In at 3.54 Å
Ag ×1; neighbours 8 Er at 3.08 Å, 4 Ag at 3.54 Å
Volume 95.3 Å³ per formula unit, formation energy -0.462 eV/atom

ErAg2In
Space group Fm-3m (No. 225), 16 atoms in the conventional cell
Cell: a = 6.843 Å
Er ×4; neighbours 8 Ag at 2.96 Å, 6 In at 3.42 Å
In ×4; neighbours 8 Ag at 2.96 Å, 6 Er at 3.42 Å
Ag ×8; neighbours 4 In at 2.96 Å, 4 Er at 2.96 Å, 6 Ag at 3.42 Å
Volume 80.1 Å³ per formula unit, formation energy -0.414 eV/atom

MgErAg2
Space group Fm-3m (No. 225), 16 atoms in the conventional cell
Cell: a = 6.885 Å
Er ×4; neighbours 8 Ag at 2.98 Å, 6 Mg at 3.44 Å
Mg ×4; neighbours 8 Ag at 2.98 Å, 6 Er at 3.44 Å
Ag ×8; neighbours 4 Mg at 2.98 Å, 4 Er at 2.98 Å, 6 Ag at 3.44 Å
Volume 81.6 Å³ per formula unit, formation energy -0.268 eV/atom